## Mixtures of solids and their lowest-energy products at 0 K (computed)

RbBr + Ir: no products of lower energy found
MoS2 + Os: no products of lower energy found

---

PdSe2 + PuSe2: no products of lower energy found
IrTe2 + Sc2Te3: no products of lower energy found
HfF4 + CeF4: no products of lower energy found
4 PI3 + 3 Hf = 4 P + 3 HfI4   −1395 ± 40 kJ/mol

---

BiBr3 + SnBr2: no products of lower energy found
EuSe + Ag: no products of lower energy found

---

LiI + Cs → Li + CsI   -18 ± 1.4 kcal/mol
12 TiCl4 + 16 Sm → 5 Ti + 16 SmCl2 + Ti7Cl16   -1657 ± 18 kcal/mol

---

RhCl3 + ScCl3: no products of lower energy found
USe3 + ReSe2: no products of lower energy found
2 VCl5 + TlCl -> TlCl3 + 2 VCl4   -26 ± 2 kcal/mol

---

PdS + 2 PbS2 ⟶ S + 2 PbS + PdS2   -23 ± 30 kJ/mol
9 TlCl + 3 Ta ⟶ 7 Tl + Tl2Ta3Cl9   -48 ± 40 kJ/mol
Cs2O + Nb2O5 ⟶ 2 CsNbO3   -371 ± 16 kJ/mol
2 ZrBr4 + Cd ⟶ CdBr2 + 2 ZrBr3   -120 ± 20 kJ/mol
HgO + Cu ⟶ Hg + CuO   -66 ± 6 kJ/mol
RuSe2 + PuSe2: no products of lower energy found
2 HCl + 2 Cs ⟶ H2 + 2 CsCl   -649 ± 30 kJ/mol
2 BiCl3 + 3 V ⟶ 2 Bi + 3 VCl2   -617 ± 20 kJ/mol